# Crystal structures (calculated, machine-learned potential, ±0.05 eV per atom)

### BaMg6V
Space group P2/m (No. 10), 16 atoms in the conventional cell
Cell: a = 8.716 Å, b = 4.952 Å, c = 10.373 Å, β = 107.19 °
Ba ×2 at 0.7330 0.5000 0.3154
Mg ×1 at 0.5000 0.0000 0.0000
Mg ×2 at 0.9052 0.0000 0.6134
Mg ×1 at 0.5000 0.0000 0.5000
Mg ×2 at 0.3512 0.5000 0.3637
Mg ×2 at 0.3373 0.5000 0.0571
Mg ×2 at 0.1234 0.0000 0.9203
Mg ×2 at 0.9427 0.5000 0.8439
V ×2 at 0.2874 0.0000 0.2065
Volume 213.9 Å³ per formula unit, formation energy 1.24 eV per formula unit

---

### BaMg14W
Space group P-6m2 (No. 187), 16 atoms in the conventional cell
Cell: a = 6.480 Å, c = 10.387 Å
Ba ×1 at 0.6667 0.3333 0.0000
Mg ×3 at 0.6840 0.8420 0.0000
Mg ×3 at 0.6560 0.8280 0.5000
Mg ×6 at 0.8302 0.1698 0.2783
Mg ×2 at 0.3333 0.6667 0.2336
W ×1 at 0.6667 0.3333 0.5000
Volume 377.8 Å³ per formula unit, formation energy 3.96 eV per formula unit

---

### BaMg6Y
Space group Amm2 (No. 38), 16 atoms in the conventional cell
Cell: a = 5.306 Å, b = 6.950 Å, c = 12.084 Å
Ba ×2 at 0.0000 0.0000 0.9183
Y ×2 at 0.5000 0.0000 0.5821
Mg ×4 at 0.5000 0.7300 0.8255
Mg ×2 at 0.5000 0.5000 0.5982
Mg ×4 at 0.0000 0.2500 0.6680
Mg ×2 at 0.0000 0.5000 0.9141
Volume 222.8 Å³ per formula unit, formation energy −0.12 eV per formula unit

---

### BaMg6Zn
Space group Pm (No. 6), 8 atoms in the conventional cell
Cell: a = 5.767 Å, b = 4.866 Å, c = 7.569 Å, β = 93.63 °
Ba ×1 at 0.3244 0.5000 0.5241
Mg ×1 at 0.1309 0.0000 0.1830
Mg ×1 at 0.6172 0.0000 0.9463
Mg ×1 at 0.8335 0.0000 0.5080
Mg ×1 at 0.3161 0.5000 0.0039
Mg ×1 at 0.8532 0.5000 0.7995
Mg ×1 at 0.8023 0.5000 0.2177
Zn ×1 at 0.1225 0.0000 0.8175
Volume 212.0 Å³ per formula unit, formation energy −0.14 eV per formula unit

---

### BaMg6Zn
Space group Amm2 (No. 38), 16 atoms in the conventional cell
Cell: a = 4.947 Å, b = 6.133 Å, c = 14.229 Å
Ba ×2 at 0.0000 0.5000 0.2081
Mg ×4 at 0.0000 0.7613 0.4379
Mg ×4 at 0.5000 0.2461 0.0725
Mg ×2 at 0.5000 0.0000 0.2925
Mg ×2 at 0.5000 0.5000 0.3783
Zn ×2 at 0.0000 0.0000 0.1004
Volume 215.9 Å³ per formula unit, formation energy 0.32 eV per formula unit

---

### BaMg14Zn
Space group Amm2 (No. 38), 32 atoms in the conventional cell
Cell: a = 10.453 Å, b = 6.355 Å, c = 11.809 Å
Ba ×2 at 0.5000 0.0000 0.6938
Mg ×2 at 0.0000 0.5000 0.6683
Mg ×2 at 0.0000 0.0000 0.6668
Mg ×4 at 0.5000 0.7489 0.4402
Mg ×4 at 0.0000 0.7587 0.4170
Mg ×8 at 0.2405 0.7484 0.5757
Mg ×4 at 0.2727 0.0000 0.3180
Mg ×4 at 0.2298 0.5000 0.3389
Zn ×2 at 0.5000 0.5000 0.6391
Volume 392.2 Å³ per formula unit, formation energy 0.96 eV per formula unit

---

### BaMg6Zr
Space group P-6m2 (No. 187), 8 atoms in the conventional cell
Cell: a = 6.729 Å, c = 5.216 Å
Ba ×1 at 0.3333 0.6667 0.0000
Mg ×3 at 0.1552 0.3104 0.5000
Mg ×3 at 0.8244 0.6489 0.0000
Zr ×1 at 0.6667 0.3333 0.5000
Volume 204.6 Å³ per formula unit, formation energy 0.74 eV per formula unit

---

### Ba2MnMoO6
Space group Fm-3m (No. 225), 40 atoms in the conventional cell
Cell: a = 8.145 Å
Ba ×8 at 0.7500 0.7500 0.7500
Mn ×4 at 0.0000 0.5000 0.0000
Mo ×4 at 0.0000 0.0000 0.0000
O ×24 at 0.5000 0.5000 0.2355
Volume 135.1 Å³ per formula unit, formation energy −27.17 eV per formula unit